## Crystal structures (computed, ±0.03 eV/atom)

### MnPO4
Space group Pnma (No. 62), 24 atoms in the conventional cell
Cell: a = 8.472 Å, b = 6.485 Å, c = 4.710 Å
Mn ×4 at 0.5000 0.5000 0.5000; neighbours 6 O at 1.85–2.22 Å
P ×4 at 0.1789 0.7500 0.5377; neighbours 4 O at 1.52–1.58 Å
O ×8 at 0.1245 0.5540 0.6864; neighbours 1 P at 1.52 Å, 1 Mn at 1.85 Å
O ×4 at 0.1242 0.7500 0.2304; neighbours 1 P at 1.52 Å, 2 Mn at 2.22 Å
O ×4 at 0.3643 0.7500 0.5686; neighbours 1 P at 1.58 Å, 2 Mn at 2.01 Å
Volume 64.7 Å³ per formula unit, formation energy -2.359 eV/atom

### Cd2SO6
Space group Pc (No. 7), 36 atoms in the conventional cell
Cell: a = 10.092 Å, b = 4.577 Å, c = 14.296 Å, β = 134.76 °
Cd ×2 at 0.7416 0.0445 0.4890; neighbours 5 O at 2.12–2.59 Å
Cd ×2 at 0.2647 0.0096 0.5046; neighbours 6 O at 2.18–2.57 Å
Cd ×2 at 0.2531 0.0073 0.7482; neighbours 6 O at 2.16–2.61 Å
Cd ×2 at 0.7530 0.0216 0.2600; neighbours 6 O at 2.17–2.53 Å
S ×2 at 0.9966 0.4997 0.7496; neighbours 4 O at 1.47 Å
S ×2 at 0.4777 0.5253 0.2361; neighbours 4 O at 1.46–1.50 Å
O ×2 at 0.9878 0.3249 0.6582; neighbours 1 S at 1.48 Å, 2 Cd at 2.28–2.47 Å
O ×2 at 0.0153 0.7012 0.3385; neighbours 1 S at 1.47 Å, 2 Cd at 2.36–2.50 Å
O ×2 at 0.1585 0.6986 0.8250; neighbours 1 S at 1.48 Å, 2 Cd at 2.36 Å
O ×2 at 0.8255 0.3258 0.1738; neighbours 1 S at 1.47 Å, 1 Cd at 2.29 Å
O ×2 at 0.5204 0.9089 0.0536; neighbours 1 O at 1.49 Å, 2 Cd at 2.17 Å
O ×2 at 0.5077 0.0683 0.9566; neighbours 1 O at 1.49 Å, 2 Cd at 2.12–2.19 Å
O ×2 at 0.5046 0.8504 0.2495; neighbours 1 S at 1.50 Å, 4 Cd at 2.53–2.61 Å
O ×2 at 0.0936 0.9162 0.0431; neighbours 1 O at 1.50 Å, 2 Cd at 2.16–2.18 Å
O ×2 at 0.9200 0.0963 0.9640; neighbours 1 O at 1.50 Å, 2 Cd at 2.17 Å
O ×2 at 0.6649 0.3896 0.3306; neighbours 1 S at 1.48 Å, 2 Cd at 2.40–2.43 Å
O ×2 at 0.3776 0.4496 0.1006; neighbours 1 S at 1.46 Å, 1 Cd at 2.32 Å
O ×2 at 0.3723 0.4518 0.2682; neighbours 1 S at 1.46 Å, 1 Cd at 2.34 Å
Volume 117.2 Å³ per formula unit, formation energy -1.240 eV/atom

## Crystal structures (±0.05 eV/atom)

NaCo2Mo2O10
Space group C2/m (No. 12), 30 atoms in the conventional cell
Cell: a = 9.784 Å, b = 5.810 Å, c = 7.788 Å, β = 118.47 °
Na ×2 at 0.0000 0.0000 0.0000; neighbours 6 O at 2.35–2.73 Å
Co ×4 at 0.2500 0.7500 0.5000; neighbours 6 O at 1.78–2.08 Å
Mo ×4 at 0.9271 0.5000 0.2281; neighbours 5 O at 1.70–2.74 Å
O ×4 at 0.3099 0.5000 0.4227; neighbours 2 Co at 1.78 Å
O ×8 at 0.0448 0.7455 0.2554; neighbours 1 Mo at 1.78 Å, 1 Co at 2.00 Å, 1 Na at 2.35 Å
O ×4 at 0.2772 0.0000 0.9958; neighbours 1 Mo at 1.70 Å, 1 Na at 2.73 Å
O ×4 at 0.3400 0.0000 0.3916; neighbours 2 Mo at 1.84–2.74 Å, 2 Co at 2.08 Å
Volume 194.6 Å³ per formula unit, formation energy -1.571 eV/atom

MgHo5
Space group Amm2 (No. 38), 12 atoms in the conventional cell
Cell: a = 5.559 Å, b = 3.519 Å, c = 17.903 Å
Ho ×2 at 0.5000 0.5000 0.4996; neighbours 12 Ho at 3.43–3.52 Å
Ho ×2 at 0.5000 0.0000 0.3295; neighbours 10 Ho at 3.42–4.74 Å, 4 Mg at 3.42 Å
Ho ×2 at 0.5000 0.5000 0.1660; neighbours 10 Ho at 3.41–3.52 Å, 2 Mg at 3.43 Å
Ho ×2 at 0.0000 0.0000 0.4448; neighbours 10 Ho at 3.43–3.52 Å, 2 Mg at 3.47 Å
Ho ×2 at 0.0000 0.0000 0.1152; neighbours 2 Mg at 3.40 Å, 12 Ho at 3.41–4.74 Å
Mg ×2 at 0.0000 0.5000 0.2780; neighbours 10 Ho at 3.40–3.47 Å, 2 Mg at 3.52 Å
Volume 175.1 Å³ per formula unit, formation energy 0.006 eV/atom

Y4BBr6
Space group C2/c (No. 15), 88 atoms in the conventional cell
Cell: a = 17.661 Å, b = 11.067 Å, c = 12.435 Å, β = 97.66 °
Y ×8 at 0.5942 0.1228 0.8115; neighbours 2 B at 2.61–2.65 Å, 4 Br at 2.87–2.95 Å
Y ×8 at 0.6675 0.1213 0.5494; neighbours 1 B at 2.50 Å, 5 Br at 2.74–2.98 Å
Y ×8 at 0.4688 0.1123 0.4104; neighbours 2 B at 2.58–2.64 Å, 4 Br at 2.86–3.00 Å
Y ×8 at 0.4639 0.6489 0.3933; neighbours 1 B at 2.50 Å, 5 Br at 2.82–2.99 Å
B ×8 at 0.5370 0.1252 0.6068; neighbours 6 Y at 2.50–2.65 Å
Br ×8 at 0.2535 0.8796 0.2454; neighbours 2 Y at 2.74–2.87 Å
Br ×8 at 0.5376 0.6214 0.6071; neighbours 3 Y at 2.82–2.99 Å
Br ×8 at 0.1819 0.8767 0.5346; neighbours 3 Y at 2.85–2.98 Å
Br ×8 at 0.6092 0.3844 0.8230; neighbours 3 Y at 2.84–2.91 Å
Br ×8 at 0.6110 0.8596 0.8168; neighbours 4 Y at 2.92–3.00 Å
Br ×8 at 0.6820 0.1317 0.0308; neighbours 3 Y at 2.82–2.95 Å
Volume 301.1 Å³ per formula unit, formation energy -1.758 eV/atom

AgIrF7
Space group Pnma (No. 62), 36 atoms in the conventional cell
Cell: a = 7.568 Å, b = 7.042 Å, c = 10.235 Å
Ag ×4 at 0.1445 0.7500 0.7555; neighbours 7 F at 2.00–2.47 Å
Ir ×4 at 0.3055 0.7500 0.4424; neighbours 6 F at 1.83–1.89 Å
F ×4 at 0.4153 0.2500 0.8706; neighbours 1 Ir at 1.83 Å
F ×8 at 0.2657 0.0679 0.0673; neighbours 1 Ir at 1.89 Å, 1 Ag at 2.41 Å
F ×8 at 0.1187 0.4363 0.8214; neighbours 1 Ir at 1.89 Å, 1 Ag at 2.32 Å
F ×4 at 0.9696 0.2500 0.0181; neighbours 1 Ir at 1.87 Å, 1 Ag at 2.47 Å
F ×4 at 0.8969 0.7500 0.6857; neighbours 2 Ag at 2.00 Å
Volume 136.4 Å³ per formula unit, formation energy -1.313 eV/atom

NaMnCPO7
Space group P1 (No. 1), 44 atoms in the conventional cell
Cell: a = 7.791 Å, b = 8.076 Å, c = 10.344 Å, α = 106.98 °, β = 109.37 °, γ = 100.47 °
Na ×1 at 0.0332 0.7121 0.7593; neighbours 7 O at 2.20–2.61 Å
Na ×1 at 0.6913 0.0428 0.7638; neighbours 5 O at 2.21–2.78 Å
Na ×1 at 0.7665 0.0029 0.2153; neighbours 6 O at 2.17–2.88 Å
Na ×1 at 0.9755 0.7315 0.2162; neighbours 7 O at 2.24–2.95 Å
Mn ×1 at 0.5909 0.5834 0.6502; neighbours 6 O at 1.86–1.94 Å, 1 C at 2.34 Å
Mn ×1 at 0.0980 0.0914 0.6608; neighbours 6 O at 1.87–1.97 Å, 1 C at 2.36 Å
Mn ×1 at 0.9087 0.4134 0.3475; neighbours 6 O at 1.89–1.91 Å, 1 C at 2.35 Å
Mn ×1 at 0.4059 0.9147 0.3479; neighbours 6 O at 1.87–1.92 Å, 1 C at 2.35 Å
P ×1 at 0.7663 0.2705 0.5643; neighbours 4 O at 1.52–1.55 Å
P ×1 at 0.2608 0.7671 0.5652; neighbours 4 O at 1.52–1.54 Å
P ×1 at 0.7377 0.7329 0.4300; neighbours 4 O at 1.52–1.55 Å
P ×1 at 0.2384 0.2295 0.4436; neighbours 4 O at 1.52–1.54 Å
C ×1 at 0.6718 0.6822 0.9052; neighbours 3 O at 1.23–1.32 Å, 1 Mn at 2.34 Å
C ×1 at 0.1510 0.1534 0.9106; neighbours 3 O at 1.20–1.36 Å, 1 Mn at 2.36 Å
C ×1 at 0.8519 0.3269 0.0957; neighbours 3 O at 1.21–1.32 Å, 1 Mn at 2.35 Å
C ×1 at 0.3279 0.8386 0.0938; neighbours 3 O at 1.21–1.32 Å, 1 Mn at 2.35 Å
O ×1 at 0.2930 0.8021 0.9643; neighbours 1 C at 1.21 Å, 1 Na at 2.20 Å
O ×1 at 0.8176 0.2923 0.9663; neighbours 1 C at 1.21 Å, 1 Na at 2.21 Å
O ×1 at 0.2589 0.2379 0.8590; neighbours 1 C at 1.33 Å, 1 Mn at 1.87 Å
O ×1 at 0.7701 0.7559 0.8430; neighbours 1 C at 1.32 Å, 1 Mn at 1.92 Å, 2 Na at 2.52–2.78 Å
O ×1 at 0.5225 0.5483 0.8025; neighbours 1 C at 1.31 Å, 1 Mn at 1.90 Å
O ×1 at 0.9990 0.0271 0.7900; neighbours 1 C at 1.36 Å, 1 Mn at 1.90 Å, 2 Na at 2.35–2.54 Å
O ×1 at 0.9629 0.2608 0.6502; neighbours 1 P at 1.52 Å, 1 Mn at 1.88 Å
O ×1 at 0.7482 0.4350 0.6750; neighbours 1 P at 1.54 Å, 1 Mn at 1.87 Å, 1 Na at 2.54 Å
O ×1 at 0.4622 0.7599 0.6455; neighbours 1 P at 1.53 Å, 1 Mn at 1.89 Å, 1 Na at 2.31 Å
O ×1 at 0.2350 0.9206 0.6785; neighbours 1 P at 1.53 Å, 1 Mn at 1.90 Å, 1 Na at 2.60 Å
O ×1 at 0.7487 0.6922 0.5671; neighbours 1 P at 1.53 Å, 1 Mn at 1.94 Å, 1 Na at 2.38 Å
O ×1 at 0.1060 0.5910 0.5269; neighbours 1 P at 1.54 Å, 1 Mn at 1.90 Å, 1 Na at 2.61 Å
O ×1 at 0.6076 0.0963 0.5271; neighbours 1 P at 1.55 Å, 1 Mn at 1.92 Å, 1 Na at 2.50 Å
O ×1 at 0.2566 0.1952 0.5834; neighbours 1 P at 1.52 Å, 1 Mn at 1.88 Å
O ×1 at 0.7501 0.3006 0.4227; neighbours 1 P at 1.52 Å, 1 Mn at 1.90 Å, 1 Na at 2.77 Å
O ×1 at 0.8940 0.9109 0.4721; neighbours 1 P at 1.54 Å, 1 Mn at 1.97 Å, 2 Na at 2.88–2.95 Å
O ×1 at 0.3938 0.4034 0.4810; neighbours 1 P at 1.53 Å, 1 Mn at 1.86 Å
O ×1 at 0.2468 0.8038 0.4266; neighbours 1 P at 1.52 Å, 1 Mn at 1.92 Å, 1 Na at 2.30 Å
O ×1 at 0.5408 0.7446 0.3473; neighbours 1 P at 1.52 Å, 1 Mn at 1.87 Å
O ×1 at 0.7736 0.5809 0.3205; neighbours 1 P at 1.55 Å, 1 Mn at 1.89 Å, 1 Na at 2.51 Å
O ×1 at 0.0381 0.2393 0.3620; neighbours 1 P at 1.54 Å, 1 Mn at 1.89 Å, 1 Na at 2.27 Å
O ×1 at 0.2501 0.0654 0.3289; neighbours 1 P at 1.54 Å, 1 Mn at 1.87 Å, 1 Na at 2.76 Å
O ×1 at 0.0006 0.4572 0.2086; neighbours 1 C at 1.32 Å, 1 Mn at 1.89 Å, 1 Na at 2.24 Å
O ×1 at 0.4786 0.9685 0.2051; neighbours 1 C at 1.32 Å, 1 Mn at 1.88 Å, 1 Na at 2.17 Å
O ×1 at 0.7458 0.2471 0.1503; neighbours 1 C at 1.32 Å, 1 Mn at 1.91 Å, 1 Na at 2.28 Å
O ×1 at 0.2281 0.7577 0.1513; neighbours 1 C at 1.32 Å, 1 Mn at 1.91 Å, 1 Na at 2.27 Å
O ×1 at 0.7163 0.7342 0.0391; neighbours 1 C at 1.23 Å, 2 Na at 2.24–2.26 Å
O ×1 at 0.1791 0.1780 0.0366; neighbours 1 C at 1.20 Å
Volume 139.6 Å³ per formula unit, formation energy -1.997 eV/atom

Mg14CoGa
Space group Amm2 (No. 38), 32 atoms in the conventional cell
Cell: a = 9.958 Å, b = 6.269 Å, c = 10.727 Å
Mg ×2 at 0.5000 0.5000 0.8343; neighbours 12 Mg at 3.08–3.23 Å
Mg ×2 at 0.5000 0.0000 0.8349; neighbours 12 Mg at 3.07–3.27 Å
Mg ×4 at 0.0000 0.2513 0.5971; neighbours 2 Co at 2.92–3.30 Å, 2 Ga at 2.98–3.24 Å, 8 Mg at 2.98–3.15 Å
Mg ×4 at 0.5000 0.2514 0.5809; neighbours 12 Mg at 3.07–3.28 Å
Mg ×8 at 0.2262 0.2438 0.4113; neighbours 1 Co at 2.87 Å, 1 Ga at 2.89 Å, 10 Mg at 3.01–3.28 Å
Mg ×4 at 0.2433 0.5000 0.6686; neighbours 1 Co at 2.96 Å, 11 Mg at 2.98–3.20 Å
Mg ×4 at 0.2504 0.0000 0.6657; neighbours 11 Mg at 3.04–3.14 Å, 1 Ga at 3.07 Å
Ga ×2 at 0.0000 0.0000 0.8325; neighbours 10 Mg at 2.89–3.24 Å, 2 Co at 3.13 Å
Co ×2 at 0.0000 0.5000 0.8271; neighbours 10 Mg at 2.87–3.30 Å, 2 Ga at 3.13 Å
Volume 334.8 Å³ per formula unit, formation energy 0.041 eV/atom

Na3LiMg4Si12O30
Space group Cc (No. 9), 200 atoms in the conventional cell
Cell: a = 17.514 Å, b = 10.126 Å, c = 14.213 Å, β = 90.01 °
Na ×4 at 0.3303 0.0019 0.4703; neighbours 6 O at 2.47–2.64 Å
Na ×4 at 0.6699 0.0019 0.9708; neighbours 6 O at 2.46–2.65 Å
Na ×4 at 0.5002 0.5002 0.7048; neighbours 6 O at 2.63–2.81 Å
Li ×4 at 0.2500 0.2499 0.7554; neighbours 4 O at 1.95–1.99 Å
Mg ×4 at 0.3302 0.0074 0.7486; neighbours 6 O at 1.99–2.16 Å
Mg ×4 at 0.6700 0.0075 0.2487; neighbours 6 O at 1.99–2.16 Å
Mg ×4 at 0.7502 0.2497 0.7533; neighbours 4 O at 1.94 Å
Mg ×4 at 0.5001 0.0003 0.7533; neighbours 4 O at 1.95 Å
Si ×4 at 0.6206 0.7359 0.6135; neighbours 4 O at 1.56–1.63 Å
Si ×4 at 0.8261 0.0592 0.6132; neighbours 4 O at 1.58–1.63 Å
Si ×4 at 0.5578 0.2019 0.6121; neighbours 4 O at 1.58–1.63 Å
Si ×4 at 0.6187 0.7322 0.3908; neighbours 4 O at 1.59–1.62 Å
Si ×4 at 0.8237 0.0614 0.3901; neighbours 4 O at 1.57–1.64 Å
Si ×4 at 0.5583 0.2050 0.3911; neighbours 4 O at 1.58–1.63 Å
Si ×4 at 0.1740 0.0595 0.1131; neighbours 4 O at 1.58–1.63 Å
Si ×4 at 0.4425 0.2019 0.1122; neighbours 4 O at 1.58–1.63 Å
Si ×4 at 0.3795 0.7360 0.1135; neighbours 4 O at 1.56–1.63 Å
Si ×4 at 0.1763 0.0615 0.8900; neighbours 4 O at 1.57–1.64 Å
Si ×4 at 0.4418 0.2050 0.8912; neighbours 4 O at 1.58–1.63 Å
Si ×4 at 0.3813 0.7321 0.8908; neighbours 4 O at 1.59–1.62 Å
O ×4 at 0.6334 0.7636 0.5014; neighbours 2 Si at 1.62 Å, 1 Na at 2.50 Å
O ×4 at 0.8036 0.0594 0.5027; neighbours 2 Si at 1.62–1.64 Å, 1 Na at 2.46 Å
O ×4 at 0.5704 0.1665 0.5016; neighbours 2 Si at 1.63 Å, 1 Na at 2.48 Å
O ×4 at 0.1964 0.0600 0.0026; neighbours 2 Si at 1.62–1.64 Å, 1 Na at 2.47 Å
O ×4 at 0.4301 0.1663 0.0017; neighbours 2 Si at 1.63 Å, 1 Na at 2.48 Å
O ×4 at 0.3664 0.7632 0.0014; neighbours 2 Si at 1.62 Å, 1 Na at 2.50 Å
O ×4 at 0.6735 0.8281 0.6725; neighbours 1 Si at 1.56 Å, 1 Li at 1.95 Å, 1 Mg at 1.99 Å
O ×4 at 0.7534 0.0931 0.6744; neighbours 1 Si at 1.58 Å, 2 Mg at 1.94–2.07 Å
O ×4 at 0.5792 0.0782 0.6744; neighbours 1 Si at 1.58 Å, 2 Mg at 1.95–2.10 Å
O ×4 at 0.6715 0.8296 0.3322; neighbours 1 Si at 1.59 Å, 2 Mg at 1.95–2.16 Å, 1 Na at 2.61 Å
O ×4 at 0.7471 0.0903 0.3369; neighbours 1 Si at 1.57 Å, 1 Li at 1.99 Å, 1 Mg at 2.02 Å, 1 Na at 2.51 Å
O ×4 at 0.5793 0.0771 0.3323; neighbours 1 Si at 1.58 Å, 2 Mg at 1.95–2.11 Å, 1 Na at 2.65 Å
O ×4 at 0.2468 0.0936 0.1742; neighbours 1 Si at 1.58 Å, 2 Mg at 1.95–2.07 Å
O ×4 at 0.4211 0.0781 0.1744; neighbours 1 Si at 1.58 Å, 2 Mg at 1.95–2.10 Å
O ×4 at 0.3265 0.8280 0.1725; neighbours 1 Si at 1.56 Å, 1 Li at 1.95 Å, 1 Mg at 1.99 Å
O ×4 at 0.2530 0.0900 0.8367; neighbours 1 Si at 1.57 Å, 1 Li at 1.99 Å, 1 Mg at 2.02 Å, 1 Na at 2.51 Å
O ×4 at 0.4206 0.0772 0.8324; neighbours 1 Si at 1.58 Å, 2 Mg at 1.95–2.10 Å, 1 Na at 2.64 Å
O ×4 at 0.3287 0.8297 0.8321; neighbours 1 Si at 1.59 Å, 2 Mg at 1.95–2.16 Å, 1 Na at 2.60 Å
O ×4 at 0.5293 0.7525 0.6338; neighbours 2 Si at 1.62 Å, 1 Na at 2.79 Å
O ×4 at 0.8683 0.9206 0.6371; neighbours 2 Si at 1.62 Å, 1 Na at 2.63 Å
O ×4 at 0.6064 0.3344 0.6357; neighbours 2 Si at 1.62 Å, 1 Na at 2.69 Å
O ×4 at 0.5289 0.7526 0.3690; neighbours 2 Si at 1.62 Å
O ×4 at 0.8621 0.9194 0.3646; neighbours 2 Si at 1.61 Å
O ×4 at 0.6093 0.3330 0.3679; neighbours 2 Si at 1.61 Å
O ×4 at 0.1322 0.9206 0.1369; neighbours 2 Si at 1.62 Å, 1 Na at 2.63 Å
O ×4 at 0.3936 0.3341 0.1356; neighbours 2 Si at 1.62 Å, 1 Na at 2.70 Å
O ×4 at 0.4707 0.7538 0.1335; neighbours 2 Si at 1.62 Å, 1 Na at 2.81 Å
O ×4 at 0.1378 0.9194 0.8649; neighbours 2 Si at 1.61 Å
O ×4 at 0.3908 0.3332 0.8684; neighbours 2 Si at 1.61 Å
O ×4 at 0.4712 0.7523 0.8695; neighbours 2 Si at 1.62 Å
Volume 630.1 Å³ per formula unit, formation energy -3.093 eV/atom

Li3LaAs2
Space group P-3m1 (No. 164), 6 atoms in the conventional cell
Cell: a = 4.322 Å, c = 7.016 Å
Li ×1 at 0.0000 0.0000 0.5000; neighbours 6 Li at 2.68 Å, 6 As at 3.01 Å, 2 La at 3.51 Å
Li ×2 at 0.6667 0.3333 0.6400; neighbours 4 As at 2.59–2.66 Å, 6 Li at 2.68–3.18 Å, 3 La at 3.55 Å
La ×1 at 0.0000 0.0000 0.0000; neighbours 6 As at 3.09 Å, 8 Li at 3.51–3.55 Å, 6 La at 4.32 Å
As ×2 at 0.6667 0.3333 0.2606; neighbours 7 Li at 2.59–3.01 Å, 3 La at 3.09 Å
Volume 113.5 Å³ per formula unit, formation energy -1.148 eV/atom